## KL2As2 (I4/mmm), L = Co, Rh and Ir (calculated, from a machine-learned potential, ±1.2 kcal/mol per atom)

compound,a (Å),c (Å),formation energy (kcal/mol)
KCo2As2,3.792,13.359,-49
KRh2As2,3.971,13.147,-69
KIr2As2,3.988,13.185,-47